## Crystal structures of Li3Tc (calculated, machine-learned potential, ±3 kJ/mol)

a) Fm-3m, 60.5 Å³ per formula unit, energy above the lowest 150.7 kJ/mol; a = 6.230 Å
   Li (0.750, 0.750, 0.250): 4 Tc at 2.70 Å, 10 Li at 2.70–3.12 Å
   Li (0.500, 0.500, 0.500): 8 Li at 2.70 Å, 6 Tc at 3.12 Å
   Tc (0.500, 0.500, 0.000): 14 Li at 2.70–3.12 Å

b) P6/mmm, 57.7 Å³ per formula unit, energy above the lowest 0.0 kJ/mol; a = 5.263 Å, c = 2.405 Å
   Li (0.500, 0.000, 0.500): 6 Li at 2.41–2.63 Å, 4 Tc at 2.89 Å
   Tc (0.000, 0.000, 0.000): 2 Tc at 2.41 Å, 12 Li at 2.89 Å


## Crystal structures of Li3Ti2P3O12 (±7 meV/atom)

A) C2/c, 209.1 Å³ per formula unit, energy above the lowest 33 meV/atom; a = 11.618 Å, b = 12.447 Å, c = 6.420 Å, β = 115.7 °
   Li: 4 to 6 O at 2.06–2.42 Å
   Ti: 6 O at 1.95–2.14 Å
   P: 4 O at 1.51–1.56 Å
   O: 1 P at 1.51–1.56 Å, 0 to 2 Ti at 1.95–2.14 Å, 0 to 2 Li at 2.06–2.42 Å
B) P2_1/c, 228.0 Å³ per formula unit, energy above the lowest 0 meV/atom; a = 8.766 Å, b = 8.642 Å, c = 14.804 Å, β = 125.6 °
   Li: 4 to 5 O at 1.92–2.27 Å
   Ti: 6 O at 1.89–2.14 Å
   P: 4 O at 1.50–1.55 Å
   O: 1 P at 1.50–1.55 Å, 0 to 2 Li at 1.92–2.27 Å, 1 Ti at 1.89–2.14 Å
C) P1, 232.0 Å³ per formula unit, energy above the lowest 42 meV/atom; a = 9.763 Å, b = 9.772 Å, c = 9.773 Å, α = 86.9 °, β = 86.7 °, γ = 86.7 °
   Li: 3 to 4 O at 1.83–2.21 Å
   Ti: 6 O at 1.96–2.18 Å, 0 to 3 Ti at 2.86–2.89 Å
   P: 4 O at 1.50–1.57 Å
   O: 1 P at 1.50–1.57 Å, 0 to 3 Li at 1.83–2.21 Å, 0 to 2 Ti at 1.96–2.18 Å
D) P2_1/c, 220.4 Å³ per formula unit, energy above the lowest 4 meV/atom; a = 8.422 Å, b = 8.771 Å, c = 14.479 Å, β = 124.5 °
   Li: 4 O at 1.93–2.09 Å
   Ti: 6 O at 1.89–2.12 Å
   P: 4 O at 1.52–1.56 Å
   O: 1 P at 1.52–1.56 Å, 0 to 2 Li at 1.93–2.09 Å, 1 Ti at 1.89–2.12 Å
E) P-1, 229.8 Å³ per formula unit, energy above the lowest 12 meV/atom; a = 8.293 Å, b = 8.388 Å, c = 8.943 Å, α = 62.7 °, β = 62.7 °, γ = 60.7 °
   Li: 4 O at 1.92–2.24 Å
   Ti: 6 O at 1.94–2.13 Å
   P: 4 O at 1.49–1.57 Å
   O: 1 P at 1.49–1.57 Å, 1 Ti at 1.94–2.13 Å, 0 to 2 Li at 1.92–2.24 Å
F) Ia-3d, 202.0 Å³ per formula unit, energy above the lowest 35 meV/atom; a = 11.734 Å
   Li: 8 O at 2.31–2.45 Å
   Ti: 6 O at 2.02 Å
   P: 4 O at 1.54 Å
   O: 1 P at 1.54 Å, 1 Ti at 2.02 Å, 2 Li at 2.31–2.45 Å


## Crystal structures of Li3Ti3P4O16

a) C2/c, 331.5 Å³ per formula unit, relative energy 15 meV/atom
   Li: 2 to 4 O at 1.84–2.27 Å
   Ti: 6 O at 1.93–2.15 Å
   P: 4 O at 1.50–1.56 Å
   O: 1 P at 1.50–1.56 Å, 0 to 2 Li at 1.84–2.27 Å, 0 to 2 Ti at 1.93–2.15 Å

b) P2_1, 306.1 Å³ per formula unit, relative energy 0 meV/atom
   Li: 5 O at 1.85–2.37 Å
   Ti: 5 to 6 O at 1.90–2.22 Å
   P: 4 O at 1.48–1.59 Å
   O: 1 P at 1.48–1.59 Å, 0 to 2 Ti at 1.90–2.22 Å, 0 to 2 Li at 1.85–2.37 Å


## Crystal structures of Li3Ti4O8

a) Pm, 142.6 Å³ per formula unit, energy above the lowest 0 meV/atom; a = 5.072 Å, b = 2.893 Å, c = 9.720 Å, β = 91.3 °
   Li: 4 to 6 O at 1.82–2.45 Å
   Ti: 6 O at 1.91–2.12 Å, 2 Ti at 2.89 Å
   O: 3 Ti at 1.91–2.12 Å, 1 to 3 Li at 1.82–2.45 Å

b) P2/m, 135.8 Å³ per formula unit, energy above the lowest 63 meV/atom; a = 4.870 Å, b = 5.674 Å, c = 4.914 Å, β = 90.7 °
   Li: 6 O at 1.92–2.11 Å
   Ti: 6 O at 1.99–2.12 Å, 1 to 2 Ti at 2.65–2.84 Å
   O: 2 to 3 Li at 1.92–2.11 Å, 3 Ti at 1.99–2.12 Å

c) R-3m, 145.4 Å³ per formula unit, energy above the lowest 6 meV/atom; a = 5.887 Å, c = 14.538 Å
   Li: 6 O at 2.14–2.16 Å
   Ti: 6 O at 1.97–2.04 Å
   O: 3 Ti at 1.97–2.04 Å, 2 to 3 Li at 2.14–2.16 Å